## Crystal structure (calculated, machine-learned potential, ±0.7 kcal/mol per atom)

SmAsS
Space group Pnma (No. 62), 12 atoms in the conventional cell
Cell: a = 16.995 Å, b = 3.841 Å, c = 3.899 Å
Sm ×4 at 0.8542 0.2500 0.2318; neighbours 5 S at 2.81–2.86 Å, 4 As at 3.08–3.18 Å
As ×4 at 0.4983 0.2500 0.7879; neighbours 2 As at 2.54 Å, 4 Sm at 3.08–3.18 Å
S ×4 at 0.6858 0.2500 0.2342; neighbours 5 Sm at 2.81–2.86 Å
Volume 63.6 Å³ per formula unit, formation energy -126 kcal/mol

---

## Crystal structures (±4 kJ/mol per atom)

Tl2SnAs2S6
Space group P-3 (No. 147), 11 atoms in the conventional cell
Cell: a = 6.636 Å, c = 7.121 Å
Tl ×2 at 0.3333 0.6667 0.1150
Sn ×1 at 0.0000 0.0000 0.5000
As ×2 at 0.6667 0.3333 0.4298
S ×6 at 0.7804 0.1153 0.2701
Volume 271.6 Å³ per formula unit, formation energy −381 kJ/mol

TbAsS
Space group Pnma (No. 62), 12 atoms in the conventional cell
Cell: a = 16.782 Å, b = 3.806 Å, c = 3.836 Å
Tb ×4 at 0.1452 0.2500 0.2682
As ×4 at 0.4987 0.7500 0.2822
S ×4 at 0.3136 0.2500 0.2658
Volume 61.3 Å³ per formula unit, formation energy −525 kJ/mol

Th2AsS2
Space group Amm2 (No. 38), 10 atoms in the conventional cell
Cell: a = 3.837 Å, b = 3.772 Å, c = 16.162 Å
Th ×2 at 0.5000 0.0000 0.9154
Th ×2 at 0.0000 0.5000 0.1695
As ×2 at 0.0000 0.5000 0.8097
S ×2 at 0.5000 0.0000 0.1129
S ×2 at 0.0000 0.5000 0.9925
Volume 117.0 Å³ per formula unit, formation energy −889 kJ/mol